# Relaxed crystal structure (computed, ±0.03 eV/atom)

MgSc4Ti2O10
Space group Cm (No. 8), 34 atoms in the conventional cell
Cell: a = 10.177 Å, b = 3.962 Å, c = 10.466 Å, β = 90.98 °
Mg ×2 at 0.4526 0.5000 0.6156; neighbours 5 O at 1.98–2.18 Å
Sc ×2 at 0.3802 0.0000 0.4085; neighbours 5 O at 1.96–2.16 Å
Sc ×2 at 0.2946 0.0000 0.7531; neighbours 6 O at 2.00–2.23 Å
Sc ×2 at 0.1960 0.5000 0.2357; neighbours 6 O at 1.97–2.54 Å
Sc ×2 at 0.1279 0.5000 0.9465; neighbours 6 O at 1.98–2.90 Å
Ti ×2 at 0.3581 0.0000 0.0478; neighbours 6 O at 2.01–2.26 Å
Ti ×2 at 0.1521 0.5000 0.5517; neighbours 6 O at 1.92–2.17 Å
O ×2 at 0.4459 0.0000 0.8775; neighbours 2 Sc at 1.98–2.00 Å, 1 Ti at 2.01 Å
O ×2 at 0.1473 0.0000 0.5965; neighbours 1 Mg at 2.00 Å, 2 Ti at 2.04 Å, 1 Sc at 2.20 Å
O ×2 at 0.2689 0.0000 0.2443; neighbours 3 Sc at 2.04–2.12 Å, 1 Ti at 2.26 Å
O ×2 at 0.1833 0.0000 0.9147; neighbours 3 Sc at 2.05–2.09 Å, 1 Ti at 2.24 Å
O ×2 at 0.4490 0.0000 0.6051; neighbours 2 Mg at 1.98 Å, 1 Ti at 2.15 Å, 2 Sc at 2.16–2.23 Å
O ×2 at 0.2773 0.5000 0.7134; neighbours 3 Sc at 2.03–2.90 Å, 1 Mg at 2.07 Å, 1 Ti at 2.10 Å
O ×2 at 0.3085 0.5000 0.0622; neighbours 2 Ti at 2.05 Å, 2 Sc at 2.16–2.18 Å
O ×2 at 0.0710 0.5000 0.3852; neighbours 1 Ti at 1.92 Å, 2 Sc at 1.96–2.03 Å
O ×2 at 0.0432 0.5000 0.1170; neighbours 2 Sc at 1.97–2.00 Å, 1 Ti at 2.01 Å
O ×2 at 0.3314 0.5000 0.4423; neighbours 3 Sc at 2.07–2.54 Å, 1 Ti at 2.17 Å, 1 Mg at 2.18 Å
Volume 211.0 Å³ per formula unit, formation energy -3.502 eV/atom

---

# Relaxed crystal structure (±0.03 eV per atom)

### MgZn4Se8O20
Space group P1 (No. 1), 33 atoms in the conventional cell
Cell: a = 6.135 Å, b = 6.681 Å, c = 10.632 Å, α = 91.39 °, β = 93.67 °, γ = 91.42 °
Mg ×1 at 0.9257 0.3034 0.6226
Zn ×1 at 0.7423 0.9937 0.9224
Zn ×1 at 0.3137 0.5157 0.5532
Zn ×1 at 0.2403 0.9940 0.0487
Zn ×1 at 0.7784 0.5481 0.4170
Se ×1 at 0.9859 0.3945 0.8839
Se ×1 at 0.4778 0.1440 0.6565
Se ×1 at 0.9881 0.8440 0.6711
Se ×1 at 0.4661 0.6168 0.8567
Se ×1 at 0.9360 0.6326 0.1469
Se ×1 at 0.4514 0.8866 0.3431
Se ×1 at 0.0115 0.1231 0.3428
Se ×1 at 0.4945 0.3773 0.1645
O ×1 at 0.8420 0.0063 0.5830
O ×1 at 0.2429 0.5128 0.9402
O ×1 at 0.2311 0.9848 0.4265
O ×1 at 0.6687 0.5482 0.0866
O ×1 at 0.2435 0.2702 0.6686
O ×1 at 0.6178 0.2000 0.7949
O ×1 at 0.8244 0.7800 0.7848
O ×1 at 0.3574 0.6693 0.7160
O ×1 at 0.8664 0.7318 0.2846
O ×1 at 0.3298 0.8023 0.2089
O ×1 at 0.1338 0.1873 0.2162
O ×1 at 0.6590 0.3297 0.2916
O ×1 at 0.0434 0.3347 0.4374
O ×1 at 0.5197 0.1694 0.0759
O ×1 at 0.9446 0.8347 0.0571
O ×1 at 0.4763 0.6752 0.4304
O ×1 at 0.9679 0.6217 0.5764
O ×1 at 0.4526 0.8453 0.9303
O ×1 at 0.0347 0.1433 0.9230
O ×1 at 0.5969 0.3312 0.5696
Volume 434.6 Å³ per formula unit, formation energy -39.69 eV per formula unit